Crystal structures (calculated, ±0.05 eV/atom)

TiTc2Si
Space group Fm-3m (No. 225), 16 atoms in the conventional cell
Cell: a = 6.031 Å
Ti ×4; neighbours 8 Tc at 2.61 Å, 6 Si at 3.02 Å
Si ×4; neighbours 8 Tc at 2.61 Å, 6 Ti at 3.02 Å
Tc ×8; neighbours 4 Ti at 2.61 Å, 4 Si at 2.61 Å, 6 Tc at 3.02 Å
Volume 54.8 Å³ per formula unit, formation energy -0.545 eV/atom

VTc2Si
Space group Fm-3m (No. 225), 16 atoms in the conventional cell
Cell: a = 5.951 Å
V ×4; neighbours 8 Tc at 2.58 Å, 6 Si at 2.98 Å
Si ×4; neighbours 8 Tc at 2.58 Å, 6 V at 2.98 Å
Tc ×8; neighbours 4 Si at 2.58 Å, 4 V at 2.58 Å, 6 Tc at 2.98 Å
Volume 52.7 Å³ per formula unit, formation energy -0.526 eV/atom

ThSiTe
Space group Imm2 (No. 44), 12 atoms in the conventional cell
Cell: a = 4.085 Å, b = 18.104 Å, c = 4.224 Å
Th ×4; neighbours 4 Si at 3.01–3.10 Å, 5 Te at 3.19–3.40 Å, 5 Th at 4.08–4.42 Å
Si ×2; neighbours 2 Si at 2.57 Å, 4 Th at 3.01–3.10 Å
Si ×2; neighbours 2 Si at 2.57 Å, 4 Th at 3.05 Å
Te ×4; neighbours 5 Th at 3.19–3.40 Å
Volume 78.1 Å³ per formula unit, formation energy -1.069 eV/atom

Tl3SiTe3
Space group P-1 (No. 2), 28 atoms in the conventional cell
Cell: a = 9.275 Å, b = 9.546 Å, c = 10.434 Å, α = 89.01 °, β = 84.22 °, γ = 78.97 °
Tl ×2; neighbours 5 Te at 3.26–3.41 Å, 2 Tl at 3.54–3.61 Å
Tl ×2; neighbours 4 Te at 3.27–3.44 Å
Tl ×2; neighbours 4 Te at 3.25–3.45 Å, 2 Tl at 3.54–3.62 Å
Tl ×2; neighbours 4 Te at 3.32–3.49 Å, 2 Tl at 3.47–3.62 Å
Tl ×2; neighbours 4 Te at 3.29–3.38 Å, 1 Tl at 3.47 Å
Tl ×2; neighbours 5 Te at 3.23–3.50 Å
Si ×2; neighbours 1 Si at 2.33 Å, 3 Te at 2.50 Å
Si ×2; neighbours 1 Si at 2.32 Å, 3 Te at 2.50 Å
Te ×2; neighbours 1 Si at 2.51 Å, 3 Tl at 3.25–3.35 Å
Te ×2; neighbours 1 Si at 2.51 Å, 4 Tl at 3.26–3.38 Å
Te ×2; neighbours 1 Si at 2.50 Å, 5 Tl at 3.23–3.41 Å
Te ×2; neighbours 1 Si at 2.51 Å, 5 Tl at 3.29–3.50 Å
Te ×2; neighbours 1 Si at 2.50 Å, 5 Tl at 3.33–3.41 Å
Te ×2; neighbours 1 Si at 2.50 Å, 4 Tl at 3.27–3.49 Å
Volume 225.6 Å³ per formula unit, formation energy -0.246 eV/atom

Crystal structures (±1.5 kcal/mol per atom)

### Zr2SiTe2
Space group R-3m (No. 166), 15 atoms in the conventional cell
Cell: a = 3.820 Å, c = 29.355 Å
Zr ×6 at 0.3333 0.6667 0.5524; neighbours 3 Si at 2.69 Å, 3 Te at 2.88 Å, 9 Zr at 3.79–3.82 Å
Si ×3 at 0.0000 0.0000 0.5000; neighbours 6 Zr at 2.69 Å
Te ×6 at 0.0000 0.0000 0.7178; neighbours 3 Zr at 2.88 Å
Volume 123.7 Å³ per formula unit, formation energy -105 kcal/mol

### ThSi
Space group Pnma (No. 62), 8 atoms in the conventional cell
Cell: a = 7.889 Å, b = 4.099 Å, c = 5.872 Å
Th ×4 at 0.1782 0.2500 0.6227; neighbours 7 Si at 3.03–3.20 Å, 10 Th at 3.76–4.22 Å
Si ×4 at 0.0389 0.2500 0.1262; neighbours 2 Si at 2.60 Å, 7 Th at 3.03–3.20 Å
Volume 47.5 Å³ per formula unit, formation energy -37 kcal/mol

### ThSi2
Space group I4_1/amd (No. 141), 12 atoms in the conventional cell, origin choice 2
Cell: a = 4.085 Å, c = 14.460 Å
Th ×4 at 0.0000 0.7500 0.6250; neighbours 12 Si at 3.13–3.16 Å, 8 Th at 4.08–4.15 Å
Si ×8 at 0.5000 0.2500 0.5419; neighbours 3 Si at 2.37–2.40 Å, 6 Th at 3.13–3.16 Å
Volume 60.3 Å³ per formula unit, formation energy -43 kcal/mol

### TiSi2
Space group Fddd (No. 70), 24 atoms in the conventional cell, origin choice 2
Cell: a = 4.782 Å, b = 8.238 Å, c = 8.516 Å
Ti ×8 at 0.3750 0.8750 0.3750; neighbours 10 Si at 2.54–2.77 Å, 4 Ti at 3.19 Å
Si ×16 at 0.3750 0.2113 0.3750; neighbours 2 Si at 2.52 Å, 5 Ti at 2.54–2.77 Å
Volume 41.9 Å³ per formula unit, formation energy -35 kcal/mol

### TiSi
Space group Pnma (No. 62), 8 atoms in the conventional cell
Cell: a = 6.513 Å, b = 3.620 Å, c = 4.993 Å
Ti ×4 at 0.1754 0.2500 0.8724; neighbours 7 Si at 2.55–2.76 Å, 10 Ti at 3.18–3.62 Å
Si ×4 at 0.0445 0.2500 0.3544; neighbours 2 Si at 2.39 Å, 7 Ti at 2.55–2.76 Å
Volume 29.4 Å³ per formula unit, formation energy -34 kcal/mol

### TiSi
Space group Cmmm (No. 65), 4 atoms in the conventional cell
Cell: a = 3.631 Å, b = 4.225 Å, c = 3.778 Å
Ti ×2 at 0.0000 0.0000 0.0000; neighbours 8 Si at 2.62–2.83 Å, 8 Ti at 2.79–3.78 Å
Si ×2 at 0.5000 0.0000 0.5000; neighbours 8 Ti at 2.62–2.83 Å
Volume 29.0 Å³ per formula unit, formation energy -23 kcal/mol